# Relaxed crystal structures (calculated, ±5 kJ/mol per atom)

### CdYBiO4
Space group I4_1/amd (No. 141), 112 atoms in the conventional cell, origin choice 2
Cell: a = 14.222 Å, c = 9.456 Å
Y ×16 at 0.6566 0.0934 0.6250
Cd ×16 at 0.8895 0.0000 0.5000
Bi ×16 at 0.0000 0.5918 0.8259
O ×16 at 0.0000 0.4417 0.8580
O ×32 at 0.1559 0.5657 0.8866
O ×16 at 0.8279 0.2500 0.3604
Volume 119.5 Å³ per formula unit, formation energy -1456 kJ/mol

### SrCdBi2
Space group I4/mmm (No. 139), 16 atoms in the conventional cell
Cell: a = 4.613 Å, c = 22.699 Å
Sr ×4 at 0.0000 0.0000 0.1143
Cd ×4 at 0.0000 0.5000 0.2500
Bi ×4 at 0.5000 0.5000 0.1631
Bi ×4 at 0.0000 0.5000 0.5000
Volume 120.8 Å³ per formula unit, formation energy -226 kJ/mol

### Sr21Cd4Bi18
Space group C2/m (No. 12), 172 atoms in the conventional cell
Cell: a = 18.454 Å, b = 17.648 Å, c = 18.153 Å, β = 92.14 °
Sr ×8 at 0.4282 0.1692 0.6570
Sr ×8 at 0.8670 0.8707 0.5612
Sr ×8 at 0.6104 0.6189 0.0771
Sr ×8 at 0.2461 0.8253 0.2575
Sr ×8 at 0.5862 0.3443 0.8510
Sr ×8 at 0.4464 0.8744 0.8815
Sr ×4 at 0.4065 0.0000 0.2458
Sr ×8 at 0.6576 0.1620 0.9356
Sr ×8 at 0.4122 0.6629 0.3546
Sr ×8 at 0.3823 0.8733 0.4439
Sr ×4 at 0.7451 0.0000 0.0827
Sr ×4 at 0.2643 0.0000 0.5949
Cd ×8 at 0.2669 0.8770 0.7469
Cd ×4 at 0.0007 0.0000 0.2929
Cd ×4 at 0.1542 0.0000 0.2537
Bi ×4 at 0.3819 0.0000 0.7579
Bi ×8 at 0.4207 0.1820 0.2436
Bi ×4 at 0.0621 0.0000 0.5578
Bi ×4 at 0.2605 0.0000 0.3833
Bi ×4 at 0.5000 0.2562 0.5000
Bi ×8 at 0.2574 0.1999 0.5938
Bi ×4 at 0.2502 0.0000 0.1251
Bi ×4 at 0.9502 0.0000 0.0651
Bi ×8 at 0.5686 0.3528 0.2580
Bi ×4 at 0.5356 0.0000 0.4236
Bi ×4 at 0.8463 0.0000 0.2464
Bi ×4 at 0.5000 0.7447 0.0000
Bi ×8 at 0.2704 0.8021 0.8920
Bi ×4 at 0.4254 0.0000 0.0350
Volume 1477.0 Å³ per formula unit, formation energy -4137 kJ/mol